Crystal structure (calculated, ±0.03 eV per atom)

### CdAlCl4
Space group P-1 (No. 2), 12 atoms in the conventional cell
Cell: a = 6.429 Å, b = 6.452 Å, c = 9.241 Å, α = 76.31 °, β = 83.57 °, γ = 60.25 °
Al ×2 at 0.8324 0.4171 0.2586
Cd ×2 at 0.4940 0.9534 0.6443
Cl ×2 at 0.8436 0.5765 0.8244
Cl ×2 at 0.1941 0.8486 0.8310
Cl ×2 at 0.8324 0.3342 0.4930
Cl ×2 at 0.4657 0.2299 0.8278
Volume 161.7 Å³ per formula unit, formation energy -9.38 eV per formula unit

Crystal structures (±0.05 eV/atom)

Gd2CdAl
Space group Fm-3m (No. 225), 16 atoms in the conventional cell
Cell: a = 7.360 Å
Gd ×8 at 0.7500 0.7500 0.2500; neighbours 4 Cd at 3.19 Å, 4 Al at 3.19 Å, 6 Gd at 3.68 Å
Al ×4 at 0.5000 0.5000 0.5000; neighbours 8 Gd at 3.19 Å
Cd ×4 at 0.5000 0.0000 0.5000; neighbours 8 Gd at 3.19 Å
Volume 99.7 Å³ per formula unit, formation energy -0.398 eV/atom

Cd3Al2Ge3O12
Space group Ia-3d (No. 230), 160 atoms in the conventional cell
Cell: a = 12.020 Å
Al ×16 at 0.5000 0.5000 0.5000; neighbours 6 O at 1.91 Å
Cd ×24 at 0.6250 0.5000 0.7500; neighbours 8 O at 2.32–2.48 Å
Ge ×24 at 0.8750 0.5000 0.7500; neighbours 4 O at 1.75 Å
O ×96 at 0.6020 0.7026 0.7821; neighbours 1 Ge at 1.75 Å, 1 Al at 1.91 Å, 2 Cd at 2.32–2.48 Å
Volume 217.1 Å³ per formula unit, formation energy -2.248 eV/atom

Ho2CdAl
Space group Fm-3m (No. 225), 16 atoms in the conventional cell
Cell: a = 7.236 Å
Ho ×8 at 0.7500 0.7500 0.2500; neighbours 4 Cd at 3.13 Å, 4 Al at 3.13 Å, 6 Ho at 3.62 Å
Al ×4 at 0.5000 0.5000 0.5000; neighbours 8 Ho at 3.13 Å
Cd ×4 at 0.0000 0.5000 0.5000; neighbours 8 Ho at 3.13 Å
Volume 94.7 Å³ per formula unit, formation energy -0.423 eV/atom

CdAlInS4
Space group R3m (No. 160), 21 atoms in the conventional cell
Cell: a = 3.830 Å, c = 37.273 Å
Al ×3 at 0.0000 0.0000 0.5978; neighbours 4 S at 2.16–2.37 Å
Cd ×3 at 0.3333 0.6667 0.5016; neighbours 6 S at 2.63 Å
In ×3 at 0.6667 0.3333 0.4001; neighbours 4 S at 2.36–2.49 Å
S ×3 at 0.0000 0.0000 0.5399; neighbours 1 Al at 2.16 Å, 3 Cd at 2.63 Å
S ×3 at 0.3333 0.6667 0.3695; neighbours 3 In at 2.49 Å
S ×3 at 0.3333 0.6667 0.6210; neighbours 3 Al at 2.37 Å
S ×3 at 0.6667 0.3333 0.4634; neighbours 1 In at 2.36 Å, 3 Cd at 2.63 Å
Volume 157.9 Å³ per formula unit, formation energy -0.905 eV/atom

LiCd2Al4O8
Space group F-43m (No. 216), 60 atoms in the conventional cell
Cell: a = 8.684 Å
Li ×4 at 0.5000 0.0000 0.0000; neighbours 4 O at 1.60 Å
Al ×16 at 0.3647 0.6353 0.6353; neighbours 6 O at 1.90–2.13 Å
Cd ×4 at 0.2500 0.2500 0.7500; neighbours 4 O at 2.16 Å
Cd ×4 at 0.5000 0.5000 0.0000; neighbours 4 O at 2.21 Å
O ×16 at 0.6067 0.8933 0.8933; neighbours 1 Li at 1.60 Å, 3 Al at 2.13 Å, 1 Cd at 2.16 Å
O ×16 at 0.1470 0.8530 0.8530; neighbours 3 Al at 1.90 Å, 1 Cd at 2.21 Å
Volume 163.7 Å³ per formula unit, formation energy -2.260 eV/atom

Mg17CdAl11
Space group Cm (No. 8), 58 atoms in the conventional cell
Cell: a = 10.507 Å, b = 14.799 Å, c = 9.116 Å, β = 125.18 °
Mg ×2 at 0.3433 0.0000 0.3410; neighbours 6 Mg at 3.04–3.52 Å, 6 Al at 3.07 Å
Mg ×2 at 0.0009 0.0000 0.9997; neighbours 4 Mg at 3.12 Å, 11 Al at 3.18–3.25 Å, 1 Cd at 3.26 Å
Mg ×2 at 0.6031 0.0000 0.2871; neighbours 5 Al at 2.87–3.18 Å, 7 Mg at 3.04–3.15 Å
Mg ×2 at 0.9984 0.0000 0.6550; neighbours 4 Mg at 3.02–3.13 Å, 6 Al at 3.06–3.10 Å
Mg ×2 at 0.3117 0.0000 0.7127; neighbours 1 Cd at 2.87 Å, 4 Al at 2.96–3.14 Å, 7 Mg at 3.02–3.17 Å
Mg ×4 at 0.5405 0.8563 0.0002; neighbours 4 Al at 2.88–3.21 Å, 8 Mg at 3.06–3.51 Å, 1 Cd at 3.12 Å
Mg ×4 at 0.3421 0.3413 0.3977; neighbours 5 Al at 2.88–3.17 Å, 7 Mg at 3.05–3.16 Å
Mg ×4 at 0.4434 0.8420 0.6011; neighbours 4 Al at 2.88–3.18 Å, 1 Cd at 2.97 Å, 7 Mg at 3.05–3.17 Å
Mg ×4 at 0.3296 0.3273 0.0016; neighbours 5 Mg at 3.04–3.51 Å, 5 Al at 3.08–3.13 Å, 1 Cd at 3.11 Å
Mg ×4 at 0.5142 0.8018 0.3156; neighbours 5 Al at 2.87–3.18 Å, 8 Mg at 3.04–3.52 Å
Mg ×4 at 0.6986 0.3002 0.6837; neighbours 5 Al at 2.89–3.16 Å, 7 Mg at 3.04–3.16 Å
Al ×2 at 0.8202 0.0000 0.1923; neighbours 2 Al at 2.73 Å, 1 Cd at 2.75 Å, 8 Mg at 2.87–3.25 Å
Al ×4 at 0.2762 0.9091 0.9989; neighbours 3 Al at 2.69–2.76 Å, 8 Mg at 2.88–3.19 Å
Al ×4 at 0.0945 0.9065 0.3677; neighbours 3 Al at 2.69–2.77 Å, 8 Mg at 2.89–3.22 Å
Al ×4 at 0.7267 0.9069 0.6305; neighbours 2 Al at 2.69–2.76 Å, 1 Cd at 2.85 Å, 8 Mg at 2.87–3.22 Å
Al ×4 at 0.1835 0.8168 0.1841; neighbours 3 Al at 2.69–2.76 Å, 8 Mg at 2.88–3.18 Å
Al ×4 at 0.4978 0.3166 0.8136; neighbours 3 Al at 2.69–2.76 Å, 8 Mg at 2.88–3.19 Å
Cd ×2 at 0.6287 0.0000 0.8230; neighbours 3 Al at 2.75–2.85 Å, 8 Mg at 2.87–3.26 Å
Volume 579.3 Å³ per formula unit, formation energy -0.029 eV/atom